Relaxed crystal structures (computed, ±5 kJ/mol per atom)

### CsHO
Space group Pnma (No. 62), 12 atoms in the conventional cell
Cell: a = 4.456 Å, b = 4.281 Å, c = 11.294 Å
Cs ×4 at 0.7457 0.7500 0.3887
H ×4 at 0.8793 0.7500 0.7151
O ×4 at 0.7241 0.7500 0.6550
Volume 53.9 Å³ per formula unit, formation energy -429 kJ/mol

---

### FeIrAl2
Space group Fm-3m (No. 225), 16 atoms in the conventional cell
Cell: a = 5.867 Å
Al ×8 at 0.2500 0.7500 0.7500
Fe ×4 at 0.5000 0.0000 0.5000
Ir ×4 at 0.0000 0.0000 0.5000
Volume 50.5 Å³ per formula unit, formation energy -247 kJ/mol
Same arrangement of atoms: FeRu2Ga, Ho2OsAu, LiMnPt2, LuAg2In